Crystal structures (calculated, ±0.03 eV per atom)

ZnSb4O8
Space group Cm (No. 8), 26 atoms in the conventional cell
Cell: a = 17.800 Å, b = 3.210 Å, c = 6.887 Å, β = 108.16 °
Zn ×2; neighbours 5 O at 1.92–2.23 Å
Sb ×2; neighbours 5 O at 2.06–2.23 Å
Sb ×2; neighbours 3 O at 2.00–2.03 Å
Sb ×2; neighbours 6 O at 1.96–2.09 Å
Sb ×2; neighbours 5 O at 1.99–2.27 Å
O ×2; neighbours 3 Sb at 1.98–2.16 Å
O ×2; neighbours 2 Sb at 2.01 Å
O ×2; neighbours 2 Sb at 2.03 Å, 1 Zn at 2.23 Å
O ×2; neighbours 3 Sb at 2.00–2.23 Å
O ×2; neighbours 3 Sb at 1.99–2.16 Å
O ×2; neighbours 1 Sb at 1.96 Å, 2 Zn at 1.97 Å
O ×2; neighbours 1 Zn at 1.92 Å, 3 Sb at 2.06–2.27 Å
O ×2; neighbours 2 Sb at 2.09 Å, 1 Zn at 2.21 Å
Volume 187.0 Å³ per formula unit, formation energy -18.91 eV per formula unit

---

Cs5BiMo4O16
Space group P-1 (No. 2), 52 atoms in the conventional cell
Cell: a = 8.274 Å, b = 10.349 Å, c = 13.165 Å, α = 84.74 °, β = 73.07 °, γ = 70.19 °
Cs ×2; neighbours 10 O at 2.87–3.77 Å
Cs ×2; neighbours 10 O at 2.90–3.84 Å
Cs ×2; neighbours 10 O at 2.90–3.68 Å
Cs ×2; neighbours 10 O at 2.89–3.63 Å
Cs ×2; neighbours 12 O at 3.00–3.79 Å
Bi ×2; neighbours 6 O at 2.13–2.88 Å
Mo ×2; neighbours 4 O at 1.74–1.83 Å
Mo ×2; neighbours 4 O at 1.75–1.82 Å
Mo ×2; neighbours 4 O at 1.73–1.81 Å
Mo ×2; neighbours 4 O at 1.74–1.85 Å
O ×2; neighbours 1 Mo at 1.74 Å, 3 Cs at 2.90–3.12 Å
O ×2; neighbours 1 Mo at 1.75 Å, 4 Cs at 3.08–3.39 Å
O ×2; neighbours 1 Mo at 1.75 Å, 2 Cs at 2.90–3.75 Å
O ×2; neighbours 1 Mo at 1.73 Å, 2 Cs at 2.87–3.22 Å
O ×2; neighbours 1 Mo at 1.77 Å, 1 Bi at 2.88 Å, 3 Cs at 3.02–3.32 Å
O ×2; neighbours 1 Mo at 1.85 Å, 1 Bi at 2.13 Å, 3 Cs at 3.40–3.77 Å
O ×2; neighbours 1 Mo at 1.80 Å, 1 Bi at 2.46 Å, 3 Cs at 3.16–3.68 Å
O ×2; neighbours 1 Mo at 1.75 Å, 4 Cs at 3.01–3.28 Å
O ×2; neighbours 1 Mo at 1.81 Å, 1 Bi at 2.36 Å, 3 Cs at 3.25–3.84 Å
O ×2; neighbours 1 Mo at 1.82 Å, 1 Bi at 2.36 Å, 3 Cs at 3.14–3.54 Å
O ×2; neighbours 1 Mo at 1.75 Å, 4 Cs at 3.04–3.78 Å
O ×2; neighbours 1 Mo at 1.74 Å, 3 Cs at 2.89–3.12 Å
O ×2; neighbours 1 Mo at 1.76 Å, 4 Cs at 3.00–3.79 Å
O ×2; neighbours 1 Mo at 1.75 Å, 4 Cs at 3.07–3.24 Å
O ×2; neighbours 1 Mo at 1.83 Å, 1 Bi at 2.24 Å, 3 Cs at 3.32–3.74 Å
O ×2; neighbours 1 Mo at 1.75 Å, 4 Cs at 3.11–3.31 Å
Volume 507.3 Å³ per formula unit, formation energy -55.13 eV per formula unit